Crystal structures (computed, from a machine-learned potential, ±5 kJ/mol per atom)

CaC
Space group Fm-3m (No. 225), 8 atoms in the conventional cell
Cell: a = 5.277 Å
Ca ×4; neighbours 6 C at 2.64 Å, 12 Ca at 3.73 Å
C ×4; neighbours 6 Ca at 2.64 Å
Volume 36.7 Å³ per formula unit, formation energy 199 kJ/mol

---

CaC6
Space group Cmmm (No. 65), 14 atoms in the conventional cell
Cell: a = 5.073 Å, b = 12.214 Å, c = 3.566 Å
Ca ×2; neighbours 4 C at 2.61 Å, 2 Ca at 3.57 Å
C ×4; neighbours 1 C at 1.26 Å, 2 Ca at 2.61 Å
C ×8; neighbours 2 C at 1.22–1.32 Å
Volume 110.5 Å³ per formula unit, formation energy 511 kJ/mol

---

CaC2
Space group Immm (No. 71), 6 atoms in the conventional cell
Cell: a = 3.767 Å, b = 4.866 Å, c = 5.318 Å
Ca ×2; neighbours 8 C at 2.61–2.73 Å, 10 Ca at 3.77–4.07 Å
C ×4; neighbours 1 C at 1.25 Å, 4 Ca at 2.61–2.73 Å
Volume 48.7 Å³ per formula unit, formation energy −51 kJ/mol